## Relaxed crystal structure (calculated, ±0.05 eV/atom)

Rb3In
Space group I4/mmm (No. 139), 8 atoms in the conventional cell
Cell: a = 6.233 Å, c = 10.959 Å
Rb ×4; neighbours 10 Rb at 4.15–5.48 Å, 4 In at 4.15 Å
Rb ×2; neighbours 8 Rb at 4.15 Å, 4 In at 4.41 Å
In ×2; neighbours 12 Rb at 4.15–4.41 Å
Volume 212.9 Å³ per formula unit, formation energy 0.107 eV/atom
Same arrangement of atoms: Mn3Ga, Rb3Tl

* * *

## Relaxed crystal structures (±1.2 kcal/mol per atom)

### Sc50Rh13In3
Space group Fm-3 (No. 202), 264 atoms in the conventional cell
Cell: a = 17.700 Å
Sc ×24; neighbours 3 Rh at 2.72–3.75 Å, 10 Sc at 3.01–3.34 Å
Sc ×96; neighbours 3 Rh at 2.67–3.20 Å, 10 Sc at 3.13–3.58 Å, 1 In at 3.23 Å
Sc ×48; neighbours 1 Rh at 2.67 Å, 10 Sc at 3.01–3.30 Å, 1 In at 3.06 Å
Sc ×32; neighbours 4 Rh at 2.76–2.96 Å, 9 Sc at 3.12–3.19 Å
In ×8; neighbours 12 Sc at 3.23 Å
In ×4; neighbours 12 Sc at 3.06 Å
Rh ×4; neighbours 14 Sc at 2.76–3.75 Å
Rh ×48; neighbours 10 Sc at 2.67–3.20 Å
Volume 1386.2 Å³ per formula unit, formation energy -754 kcal/mol

### ScRh2In
Space group Fm-3m (No. 225), 16 atoms in the conventional cell
Cell: a = 6.344 Å
Sc ×4; neighbours 8 Rh at 2.75 Å, 6 In at 3.17 Å
In ×4; neighbours 8 Rh at 2.75 Å, 6 Sc at 3.17 Å
Rh ×8; neighbours 4 In at 2.75 Å, 4 Sc at 2.75 Å, 6 Rh at 3.17 Å
Volume 63.8 Å³ per formula unit, formation energy -86 kcal/mol
Same arrangement of atoms: CuAuZn2, Nb2TcRe, LiNi2Ga, Y2RuAg